Lowest-energy products of mixtures of solids, 0 K (calculated)

GeSe + 3 H2Se ⟶ 3 H2 + 2 Se + GeSe2   -0.51 ± 0.6 eV
2 Tm2Te3 + 15 Pt ⟶ 3 PtTe2 + 4 TmPt3   -3.90 ± 1 eV
CaCl2 + La: no products of lower energy found
2 AsBr3 + 4 Ni ⟶ NiAs2 + 3 NiBr2   -3.46 ± 0.2 eV


2 InBr3 + 3 Mn -> 2 In + 3 MnBr2
Formation energies (eV): InBr3 -3.948; Mn 0.000; In 0.000; MnBr2 -3.971.
ΔE = 2×(0.000) + 3×(-3.971) − 2×(-3.948) − 3×(0.000) ≈ -4.02 ± 0.2 eV

2 YBr3 + 3 CsBr -> Cs3Y2Br9
Formation energies (eV): YBr3 -8.64; CsBr -4.15; Cs3Y2Br9 -30.72.
ΔE = 1×(-30.72) − 2×(-8.64) − 3×(-4.15) = -0.99 ± 0.1 eV

NaF + PbF4: no products of lower energy found

Ag2S + TiS2: no products of lower energy found